# Mixtures of solids and their lowest-energy products at 0 K (calculated, from a machine-learned potential)

PbSe + ZrSe2: no products of lower energy found
OsO2 + 4 Cs = Os + 2 Cs2O   -4.08 ± 0.14 eV
3 Cs2O + 2 Eu = 6 Cs + Eu2O3   -6.73 ± 0.2 eV

* * *

PbSe + Dy2Se3: no products of lower energy found
TmCl3 + EuCl3: no products of lower energy found
Fe2O3 + CoO → CoFe2O4   -22 ± 11 kJ/mol
2 GaBr3 + 3 Ca → 2 Ga + 3 CaBr2   -1269 ± 20 kJ/mol
5 B2O3 + 10 Nd → 2 NdB4 + 3 Nd2O3 + 2 NdBO3   -2849 ± 70 kJ/mol
ZnCl2 + YbCl3: no products of lower energy found
PuF4 + SrF2: no products of lower energy found
3 PbI2 + 2 Zr → 3 Pb + 2 ZrI3   -321 ± 20 kJ/mol
BaBr2 + Fe: no products of lower energy found
SrI2 + BeI2: no products of lower energy found

* * *

PbSe2 + 4 Li → Pb + 2 Li2Se   -748 ± 30 kJ/mol
NiBr2 + MgBr2: no products of lower energy found

* * *

# Relaxed crystal structure (±3 kJ/mol per atom)

Pb2SiO4
Space group C2/c (No. 15), 112 atoms in the conventional cell
Cell: a = 12.186 Å, b = 7.533 Å, c = 19.415 Å, β = 99.46 °
Si ×8 at 0.5063 0.5907 0.8309; neighbours 4 O at 1.61–1.64 Å
Si ×8 at 0.5003 0.1587 0.8302; neighbours 4 O at 1.62–1.64 Å
Pb ×8 at 0.3798 0.8758 0.5089; neighbours 6 O at 2.26–2.95 Å
Pb ×8 at 0.3761 0.6243 0.0056; neighbours 4 O at 2.25–2.81 Å
Pb ×8 at 0.7329 0.1248 0.3418; neighbours 5 O at 2.19–2.92 Å
Pb ×8 at 0.7293 0.1277 0.1588; neighbours 4 O at 2.19–2.94 Å
O ×8 at 0.2878 0.1283 0.4552; neighbours 4 Pb at 2.19–2.36 Å
O ×8 at 0.4934 0.6253 0.1704; neighbours 2 Si at 1.63 Å
O ×8 at 0.7869 0.8791 0.9550; neighbours 4 Pb at 2.19–2.38 Å
O ×8 at 0.3862 0.8936 0.3576; neighbours 1 Si at 1.62 Å, 3 Pb at 2.25–2.95 Å
O ×8 at 0.3898 0.0834 0.6203; neighbours 1 Si at 1.62 Å, 2 Pb at 2.37–2.66 Å
O ×8 at 0.4006 0.3452 0.3647; neighbours 1 Si at 1.61 Å, 3 Pb at 2.27–2.92 Å
O ×8 at 0.3770 0.6556 0.6236; neighbours 1 Si at 1.62 Å, 3 Pb at 2.30–2.94 Å
O ×4 at 0.5000 0.6586 0.7500; neighbours 2 Si at 1.64 Å
O ×4 at 0.5000 0.9091 0.2500; neighbours 2 Si at 1.64 Å
Volume 109.9 Å³ per formula unit, formation energy -1377 kJ/mol